# Crystal structures (computed, ±0.05 eV per atom)

CaRh2Si2
Space group I4/mmm (No. 139), 10 atoms in the conventional cell
Cell: a = 4.063 Å, c = 9.934 Å
Ca ×2 at 0.0000 0.0000 0.0000; neighbours 8 Si at 3.14 Å, 8 Rh at 3.21 Å, 4 Ca at 4.06 Å
Si ×4 at 0.5000 0.5000 0.1266; neighbours 4 Rh at 2.37 Å, 1 Si at 2.52 Å, 4 Ca at 3.14 Å
Rh ×4 at 0.0000 0.5000 0.2500; neighbours 4 Si at 2.37 Å, 4 Rh at 2.87 Å, 4 Ca at 3.21 Å
Volume 82.0 Å³ per formula unit, formation energy -4.71 eV per formula unit
Same arrangement of atoms: CaNi2As2, ErCu2Si2, BaMn2Sn2, HoCu2Ge2

CaRh2Sn
Space group Fm-3m (No. 225), 16 atoms in the conventional cell
Cell: a = 6.500 Å
Ca ×4 at 0.5000 0.0000 0.0000; neighbours 8 Rh at 2.81 Å, 6 Sn at 3.25 Å
Sn ×4 at 0.5000 0.0000 0.5000; neighbours 8 Rh at 2.81 Å, 6 Ca at 3.25 Å
Rh ×8 at 0.7500 0.2500 0.7500; neighbours 4 Ca at 2.81 Å, 4 Sn at 2.81 Å, 6 Rh at 3.25 Å
Volume 68.6 Å³ per formula unit, formation energy -2.17 eV per formula unit
Same arrangement of atoms: Sc2TcHg, MoMn2Al, Mg2AgAu, ScPd2Sn